Relaxed crystal structures (computed, from a machine-learned potential, ±0.05 eV per atom)

Sr3CoNb2O9
Space group P1 (No. 1), 60 atoms in the conventional cell
Cell: a = 5.460 Å, b = 12.113 Å, c = 13.387 Å, α = 80.61 °, β = 89.58 °, γ = 89.30 °
Sr ×1 at 0.9866 0.7949 0.9166; neighbours 9 O at 2.46–3.20 Å
Sr ×1 at 0.5153 0.3963 0.9053; neighbours 9 O at 2.40–3.38 Å
Sr ×1 at 0.0127 0.5228 0.7439; neighbours 9 O at 2.61–2.99 Å
Sr ×1 at 0.5031 0.7044 0.5831; neighbours 9 O at 2.49–3.09 Å
Sr ×1 at 0.0091 0.2690 0.0766; neighbours 9 O at 2.47–2.85 Å
Sr ×1 at 0.4931 0.9743 0.7600; neighbours 9 O at 2.64–3.19 Å
Sr ×1 at 0.0004 0.8624 0.4222; neighbours 9 O at 2.40–3.21 Å
Sr ×1 at 0.4935 0.6371 0.0728; neighbours 9 O at 2.41–3.38 Å
Sr ×1 at 0.5099 0.0236 0.2243; neighbours 9 O at 2.46–3.29 Å
Sr ×1 at 0.0122 0.0982 0.5904; neighbours 9 O at 2.42–3.38 Å
Sr ×1 at 0.9733 0.4822 0.2723; neighbours 9 O at 2.50–3.36 Å
Sr ×1 at 0.5086 0.2322 0.4230; neighbours 9 O at 2.48–2.82 Å
Nb ×1 at 0.4926 0.7295 0.3178; neighbours 6 O at 1.91–2.15 Å
Nb ×1 at 0.9941 0.7726 0.1826; neighbours 6 O at 1.91–2.14 Å
Nb ×1 at 0.0014 0.2290 0.8202; neighbours 6 O at 1.90–2.17 Å
Nb ×1 at 0.0090 0.1506 0.3237; neighbours 6 O at 1.87–2.18 Å
Nb ×1 at 0.5036 0.3504 0.1761; neighbours 6 O at 1.87–2.17 Å
Nb ×1 at 0.9942 0.8304 0.6664; neighbours 6 O at 1.94–2.02 Å
Nb ×1 at 0.5125 0.2691 0.6792; neighbours 6 O at 1.90–2.18 Å
Nb ×1 at 0.4930 0.6691 0.8326; neighbours 6 O at 1.94–2.00 Å
Co ×1 at 0.0096 0.0295 0.0596; neighbours 3 O at 1.85–1.87 Å
Co ×1 at 0.4731 0.4703 0.4388; neighbours 3 O at 1.85 Å
Co ×1 at 0.0036 0.5302 0.0153; neighbours 5 O at 1.95–2.12 Å
Co ×1 at 0.5019 0.9699 0.4859; neighbours 5 O at 1.93–2.12 Å
O ×1 at 0.7333 0.4588 0.1078; neighbours 1 Nb at 1.94 Å, 1 Co at 2.03 Å, 4 Sr at 2.49–3.17 Å
O ×1 at 0.0099 0.2356 0.4288; neighbours 1 Nb at 1.87 Å, 4 Sr at 2.50–3.36 Å
O ×1 at 0.2144 0.1568 0.7327; neighbours 2 Nb at 1.94–2.17 Å, 2 Sr at 2.42–2.65 Å
O ×1 at 0.5389 0.5621 0.7407; neighbours 1 Nb at 1.94 Å, 4 Sr at 2.50–2.92 Å
O ×1 at 0.1759 0.7193 0.7649; neighbours 2 Nb at 1.99–2.00 Å, 3 Sr at 2.57–3.04 Å
O ×1 at 0.4690 0.4229 0.3137; neighbours 1 Co at 1.86 Å, 1 Nb at 2.17 Å, 3 Sr at 2.53–2.88 Å
O ×1 at 0.2855 0.5648 0.9262; neighbours 1 Co at 1.95 Å, 1 Nb at 1.99 Å, 4 Sr at 2.44–3.20 Å
O ×1 at 0.2265 0.4403 0.1261; neighbours 1 Nb at 1.91 Å, 1 Co at 2.08 Å, 3 Sr at 2.50–2.80 Å
O ×1 at 0.2970 0.3418 0.7662; neighbours 2 Nb at 1.95–2.17 Å, 2 Sr at 2.40–2.65 Å
O ×1 at 0.2786 0.9063 0.5987; neighbours 1 Nb at 1.95 Å, 1 Co at 1.99 Å, 4 Sr at 2.71–2.94 Å
O ×1 at 0.4300 0.3641 0.5538; neighbours 1 Co at 1.85 Å, 1 Nb at 1.93 Å, 1 Sr at 2.59 Å
O ×1 at 0.1727 0.6648 0.3034; neighbours 2 Nb at 1.95–2.14 Å, 2 Sr at 2.57–3.21 Å
O ×1 at 0.6947 0.1613 0.8035; neighbours 2 Nb at 1.90–2.18 Å, 1 Sr at 2.68 Å
O ×1 at 0.4533 0.8303 0.4123; neighbours 1 Nb at 1.91 Å, 1 Co at 2.11 Å, 4 Sr at 2.50–3.16 Å
O ×1 at 0.8166 0.3376 0.6985; neighbours 2 Nb at 1.90–2.17 Å, 2 Sr at 2.66–3.38 Å
O ×1 at 0.5807 0.6171 0.4295; neighbours 1 Co at 1.86 Å, 1 Nb at 1.91 Å, 1 Sr at 2.49 Å
O ×1 at 0.7792 0.8428 0.2719; neighbours 2 Nb at 1.95–2.12 Å, 2 Sr at 2.40–2.62 Å
O ×1 at 0.7722 0.6057 0.9136; neighbours 1 Nb at 1.95 Å, 1 Co at 1.97 Å, 4 Sr at 2.59–2.93 Å
O ×1 at 0.9928 0.0785 0.1850; neighbours 1 Co at 1.87 Å, 1 Nb at 2.18 Å, 3 Sr at 2.52–2.92 Å
O ×1 at 0.9975 0.7106 0.5827; neighbours 1 Nb at 1.97 Å, 4 Sr at 2.59–2.87 Å
O ×1 at 0.2368 0.0427 0.3956; neighbours 1 Nb at 1.94 Å, 1 Co at 2.00 Å, 4 Sr at 2.52–3.04 Å
O ×1 at 0.3051 0.2245 0.2530; neighbours 2 Nb at 2.01 Å, 3 Sr at 2.55–2.85 Å
O ×1 at 0.7344 0.0592 0.3739; neighbours 1 Nb at 1.93 Å, 1 Co at 2.12 Å, 4 Sr at 2.46–3.38 Å
O ×1 at 0.0822 0.1347 0.9471; neighbours 1 Co at 1.85 Å, 1 Nb at 1.94 Å, 1 Sr at 2.59 Å
O ×1 at 0.6741 0.7777 0.7335; neighbours 2 Nb at 1.98–2.02 Å, 3 Sr at 2.52–3.03 Å
O ×1 at 0.4622 0.7906 0.9145; neighbours 1 Nb at 1.98 Å, 4 Sr at 2.59–2.86 Å
O ×1 at 0.9041 0.8821 0.0688; neighbours 1 Co at 1.87 Å, 1 Nb at 1.91 Å, 1 Sr at 2.48 Å
O ×1 at 0.9518 0.3529 0.8972; neighbours 1 Nb at 1.97 Å, 4 Sr at 2.44–3.13 Å
O ×1 at 0.0481 0.6684 0.0917; neighbours 1 Nb at 1.91 Å, 1 Co at 2.12 Å, 4 Sr at 2.47–3.07 Å
O ×1 at 0.7899 0.9248 0.5658; neighbours 1 Co at 1.93 Å, 1 Nb at 1.96 Å, 4 Sr at 2.45–3.19 Å
O ×1 at 0.9949 0.9354 0.7616; neighbours 1 Nb at 1.94 Å, 4 Sr at 2.46–2.77 Å
O ×1 at 0.5659 0.1459 0.6028; neighbours 1 Nb at 1.96 Å, 4 Sr at 2.48–3.10 Å
O ×1 at 0.7028 0.6600 0.2260; neighbours 2 Nb at 1.96–2.12 Å, 2 Sr at 2.41–2.59 Å
O ×1 at 0.8006 0.2749 0.2479; neighbours 2 Nb at 2.02 Å, 3 Sr at 2.56–2.81 Å
O ×1 at 0.3065 0.8416 0.2010; neighbours 2 Nb at 1.94–2.15 Å, 2 Sr at 2.55–3.38 Å
O ×1 at 0.5154 0.2653 0.0711; neighbours 1 Nb at 1.87 Å, 4 Sr at 2.51–3.29 Å
Volume 218.3 Å³ per formula unit, formation energy -42.66 eV per formula unit

---

Li4Ni3TiO8
Space group P-1 (No. 2), 32 atoms in the conventional cell
Cell: a = 5.741 Å, b = 5.775 Å, c = 8.266 Å, α = 89.40 °, β = 89.89 °, γ = 88.68 °
Li ×2 at 0.7448 0.7490 0.2502; neighbours 6 O at 2.08–2.18 Å
Li ×1 at 0.0000 0.0000 0.0000; neighbours 6 O at 2.03–2.22 Å
Li ×1 at 0.5000 0.5000 0.5000; neighbours 6 O at 2.05–2.08 Å
Li ×1 at 0.0000 0.5000 0.5000; neighbours 6 O at 2.03–2.22 Å
Li ×1 at 0.5000 0.0000 0.0000; neighbours 6 O at 2.01–2.12 Å
Li ×2 at 0.7504 0.2506 0.7493; neighbours 6 O at 1.99–2.25 Å
Ti ×2 at 0.7496 0.7501 0.7497; neighbours 6 O at 1.92–1.99 Å
Ni ×1 at 0.5000 0.5000 0.0000; neighbours 6 O at 1.91–2.08 Å
Ni ×1 at 0.5000 0.0000 0.5000; neighbours 6 O at 1.90–2.07 Å
Ni ×2 at 0.2548 0.7503 0.7503; neighbours 6 O at 1.89–2.13 Å
Ni ×1 at 0.0000 0.0000 0.5000; neighbours 6 O at 2.00–2.11 Å
Ni ×1 at 0.0000 0.5000 0.0000; neighbours 6 O at 2.02–2.11 Å
O ×2 at 0.7341 0.2288 0.4785; neighbours 3 Ni at 1.90–2.00 Å, 3 Li at 2.05–2.25 Å
O ×2 at 0.2578 0.7307 0.9789; neighbours 3 Ni at 1.89–2.02 Å, 3 Li at 2.12–2.25 Å
O ×2 at 0.0174 0.4941 0.2546; neighbours 1 Ti at 1.92 Å, 3 Li at 2.01–2.12 Å, 2 Ni at 2.11–2.13 Å
O ×2 at 0.5194 0.9979 0.7504; neighbours 1 Ti at 1.93 Å, 3 Li at 1.99–2.08 Å, 2 Ni at 2.07–2.11 Å
O ×2 at 0.9960 0.0253 0.2450; neighbours 2 Ni at 1.92–2.11 Å, 1 Ti at 1.98 Å, 3 Li at 2.03–2.18 Å
O ×2 at 0.4975 0.5215 0.7485; neighbours 2 Ni at 1.90–2.08 Å, 1 Ti at 1.98 Å, 3 Li at 2.06–2.12 Å
O ×2 at 0.7304 0.7320 0.9896; neighbours 2 Ni at 1.91–2.02 Å, 1 Ti at 1.99 Å, 3 Li at 2.01–2.22 Å
O ×2 at 0.2621 0.2344 0.4896; neighbours 2 Ni at 1.90–2.05 Å, 1 Ti at 1.98 Å, 3 Li at 2.08–2.15 Å
Volume 137.0 Å³ per formula unit, formation energy -31.94 eV per formula unit

---

MgPmHg2
Space group Fm-3m (No. 225), 16 atoms in the conventional cell
Cell: a = 7.159 Å
Pm ×4 at 0.5000 0.5000 0.5000; neighbours 8 Hg at 3.10 Å, 6 Mg at 3.58 Å
Mg ×4 at 0.0000 0.0000 0.0000; neighbours 8 Hg at 3.10 Å, 6 Pm at 3.58 Å
Hg ×8 at 0.7500 0.2500 0.2500; neighbours 4 Mg at 3.10 Å, 4 Pm at 3.10 Å
Volume 91.7 Å³ per formula unit, formation energy -2.37 eV per formula unit

---

MgBi4W2O12
Space group P1 (No. 1), 19 atoms in the conventional cell
Cell: a = 5.427 Å, b = 5.461 Å, c = 9.005 Å, α = 102.91 °, β = 91.83 °, γ = 90.81 °
Mg ×1 at 0.4447 0.0509 0.9091; neighbours 6 O at 2.03–2.30 Å
Bi ×1 at 0.0734 0.2709 0.6689; neighbours 6 O at 2.19–2.81 Å
Bi ×1 at 0.9790 0.6943 0.3389; neighbours 6 O at 2.19–2.53 Å
Bi ×1 at 0.5219 0.1640 0.3483; neighbours 6 O at 2.21–2.70 Å
Bi ×1 at 0.5237 0.7412 0.6095; neighbours 4 O at 2.09–2.27 Å
W ×1 at 0.4850 0.5579 0.0223; neighbours 6 O at 1.85–2.04 Å
W ×1 at 0.9785 0.0468 0.0238; neighbours 6 O at 1.86–2.02 Å
O ×1 at 0.5769 0.6702 0.2259; neighbours 1 W at 1.85 Å, 2 Bi at 2.37–2.70 Å
O ×1 at 0.4230 0.3695 0.8017; neighbours 1 W at 2.04 Å, 1 Mg at 2.17 Å, 1 Bi at 2.20 Å
O ×1 at 0.9243 0.0678 0.2289; neighbours 1 W at 1.86 Å, 2 Bi at 2.48 Å
O ×1 at 0.0934 0.9849 0.8076; neighbours 1 W at 2.02 Å, 1 Mg at 2.08 Å, 1 Bi at 2.21 Å
O ×1 at 0.6986 0.8030 0.9518; neighbours 2 W at 1.98–2.00 Å, 1 Mg at 2.03 Å
O ×1 at 0.2284 0.7932 0.0302; neighbours 2 W at 1.90–1.96 Å, 1 Mg at 2.30 Å
O ×1 at 0.2710 0.4733 0.4874; neighbours 4 Bi at 2.09–2.53 Å
O ×1 at 0.7586 0.9683 0.4922; neighbours 4 Bi at 2.19–2.60 Å
O ×1 at 0.2652 0.9860 0.5054; neighbours 4 Bi at 2.19–2.43 Å
O ×1 at 0.7418 0.2979 0.0048; neighbours 2 W at 1.92–1.99 Å, 1 Mg at 2.12 Å
O ×1 at 0.2521 0.3003 0.0668; neighbours 2 W at 1.98 Å, 1 Mg at 2.06 Å
O ×1 at 0.7604 0.4755 0.4763; neighbours 4 Bi at 2.14–2.81 Å
Volume 260.0 Å³ per formula unit, formation energy -31.72 eV per formula unit

---

Na14La4Ga4Si7S5O48
Space group P1 (No. 1), 246 atoms in the conventional cell
Cell: a = 8.980 Å, b = 15.438 Å, c = 22.069 Å, α = 90.99 °, β = 90.10 °, γ = 90.11 °
Na: neighbours 5 to 8 O at 2.14–3.05 Å
La: neighbours 8 to 9 O at 2.21–3.41 Å
Ga: neighbours 4 to 6 O at 1.79–2.31 Å
Si: neighbours 4 O at 1.59–1.69 Å
S: neighbours 4 O at 1.44–1.50 Å
O: neighbours 0 to 1 Si at 1.59–1.69 Å, 0 to 1 Ga at 1.79–2.31 Å, 0 to 3 Na at 2.14–3.05 Å, 0 to 2 La at 2.21–3.41 Å, 0 to 1 S at 1.44–1.50 Å
Volume 1019.7 Å³ per formula unit, formation energy -207.88 eV per formula unit

---

Sr2CoSe2Cl2O6
Space group P2_1/c (No. 14), 26 atoms in the conventional cell
Cell: a = 5.338 Å, b = 6.392 Å, c = 13.105 Å, β = 111.13 °
Sr ×4 at 0.2812 0.6982 0.2671; neighbours 6 O at 2.49–2.83 Å, 3 Cl at 2.99–3.40 Å
Co ×2 at 0.0000 0.0000 0.0000; neighbours 4 O at 2.08 Å, 2 Cl at 2.49 Å
Se ×4 at 0.4193 0.2365 0.4252; neighbours 3 O at 1.67–1.72 Å
Cl ×4 at 0.0613 0.1702 0.6068; neighbours 1 Co at 2.49 Å, 3 Sr at 2.99–3.40 Å
O ×4 at 0.8749 0.6262 0.6209; neighbours 1 Se at 1.71 Å, 1 Co at 2.09 Å, 2 Sr at 2.58–2.83 Å
O ×4 at 0.6181 0.5714 0.1776; neighbours 1 Se at 1.67 Å, 2 Sr at 2.49–2.60 Å
O ×4 at 0.6153 0.0781 0.8953; neighbours 1 Se at 1.72 Å, 1 Co at 2.08 Å, 2 Sr at 2.64–2.78 Å
Volume 208.5 Å³ per formula unit, formation energy -25.57 eV per formula unit